Relaxed crystal structures (computed, ±0.9 kcal/mol per atom)

Er14Ti10O41
Space group P1 (No. 1), 65 atoms in the conventional cell
Cell: a = 7.141 Å, b = 7.291 Å, c = 17.304 Å, α = 88.90 °, β = 89.98 °, γ = 60.82 °
Er: neighbours 6 to 8 O at 2.09–2.98 Å
Ti: neighbours 5 to 7 O at 1.80–2.80 Å
O: neighbours 0 to 4 Ti at 1.80–2.80 Å, 0 to 4 Er at 2.09–2.98 Å
Volume 786.4 Å³ per formula unit, formation energy -5497 kcal/mol

TlErO3
Space group Pm (No. 6), 5 atoms in the conventional cell
Cell: a = 4.263 Å, b = 3.571 Å, c = 5.903 Å, β = 110.94 °
Er ×1 at 0.5525 0.5000 0.6067; neighbours 6 O at 2.23–2.30 Å
Tl ×1 at 0.8645 0.0000 0.2267; neighbours 5 O at 2.08–2.24 Å
O ×1 at 0.4219 0.0000 0.3431; neighbours 2 Tl at 2.23 Å, 2 Er at 2.30 Å
O ×1 at 0.6747 0.0000 0.8501; neighbours 1 Tl at 2.08 Å, 2 Er at 2.23 Å
O ×1 at 0.9864 0.5000 0.4733; neighbours 2 Tl at 2.24 Å, 2 Er at 2.25 Å
Volume 83.9 Å³ per formula unit, formation energy -267 kcal/mol

TlErO2
Space group R-3m (No. 166), 12 atoms in the conventional cell
Cell: a = 3.438 Å, c = 19.222 Å
Er ×3 at 0.0000 0.0000 0.5000; neighbours 6 O at 2.27 Å
Tl ×3 at 0.6667 0.3333 0.3333; neighbours 6 O at 2.89 Å
O ×6 at 0.3333 0.6667 0.4427; neighbours 3 Er at 2.27 Å, 3 Tl at 2.89 Å
Volume 65.6 Å³ per formula unit, formation energy -238 kcal/mol
Same arrangement of atoms: CsPrS2, RbGdSe2, RbYO2, LiAgF2

Er2U3O11
Space group Immm (No. 71), 32 atoms in the conventional cell
Cell: a = 3.741 Å, b = 5.376 Å, c = 18.541 Å
Er ×4 at 0.5000 0.0000 0.7033; neighbours 8 O at 2.28–2.34 Å
U ×4 at 0.5000 0.0000 0.9012; neighbours 10 O at 2.18–2.62 Å
U ×2 at 0.0000 0.5000 0.0000; neighbours 10 O at 2.21–2.69 Å
O ×4 at 0.5000 0.2815 0.0000; neighbours 4 U at 2.21–2.38 Å
O ×8 at 0.5000 0.2358 0.6013; neighbours 3 U at 2.27–2.35 Å, 1 Er at 2.28 Å
O ×8 at 0.0000 0.7392 0.6936; neighbours 1 U at 2.18 Å, 3 Er at 2.30–2.34 Å
O ×2 at 0.0000 0.0000 0.0000; neighbours 6 U at 2.62–2.69 Å
Volume 186.5 Å³ per formula unit, formation energy -1292 kcal/mol

ErVO4
Space group I4_1/amd (No. 141), 24 atoms in the conventional cell, origin choice 2
Cell: a = 7.083 Å, c = 6.242 Å
Er ×4 at 0.0000 0.2500 0.8750; neighbours 8 O at 2.28–2.41 Å
V ×4 at 0.0000 0.7500 0.6250; neighbours 4 O at 1.71 Å
O ×16 at 0.0000 0.0650 0.1993; neighbours 1 V at 1.71 Å, 2 Er at 2.28–2.41 Å
Volume 78.3 Å³ per formula unit, formation energy -444 kcal/mol
Same arrangement of atoms: GdVO4, LuPO4, HfSiO4, EuAsO4

ErVO3
Space group Pnma (No. 62), 20 atoms in the conventional cell
Cell: a = 5.639 Å, b = 7.492 Å, c = 5.216 Å
Er ×4 at 0.9271 0.7500 0.4793; neighbours 9 O at 2.21–3.18 Å
V ×4 at 0.0000 0.5000 0.0000; neighbours 6 O at 1.98–2.06 Å
O ×8 at 0.8104 0.4420 0.6923; neighbours 2 V at 1.98–2.06 Å, 3 Er at 2.25–2.64 Å
O ×4 at 0.9555 0.2500 0.1164; neighbours 2 V at 1.98 Å, 3 Er at 2.21–3.18 Å
Volume 55.1 Å³ per formula unit, formation energy -380 kcal/mol